## MgA4Ge4 (Pnma), A = Tb, Ho, Er, Tm and Lu (computed, machine-learned potential, ±5 kJ/mol per atom)

compound,a (Å),b (Å),c (Å),volume per formula unit (Å³),A–Ge distance (Å),formation energy (kJ/mol)
MgTb4Ge4,7.160,14.665,7.695,202.0,2.84,−793
MgHo4Ge4,7.097,14.533,7.621,196.5,2.81,−793
MgEr4Ge4,7.072,14.472,7.587,194.1,2.79,−789
MgTm4Ge4,7.053,14.413,7.562,192.2,2.78,−772
MgLu4Ge4,6.991,14.314,7.496,187.5,2.75,−737

* * *

## MgQGa (P-62m), Q = La, Pr, Nd, Sm, Gd, Tb, Ho and Er

- MgLaGa: a 7.570 Å, c 4.578 Å, volume per formula unit 75.7 Å³, Q–Ga distance 3.19 Å, formation energy -156 kJ/mol
- MgPrGa: a 7.442 Å, c 4.502 Å, volume per formula unit 72.0 Å³, Q–Ga distance 3.15 Å, formation energy -159 kJ/mol
- MgNdGa: a 7.408 Å, c 4.483 Å, volume per formula unit 71.0 Å³, Q–Ga distance 3.14 Å, formation energy -160 kJ/mol
- MgSmGa: a 7.359 Å, c 4.445 Å, volume per formula unit 69.5 Å³, Q–Ga distance 3.11 Å, formation energy -159 kJ/mol
- MgGdGa: a 7.305 Å, c 4.426 Å, volume per formula unit 68.2 Å³, Q–Ga distance 3.10 Å, formation energy -158 kJ/mol
- MgTbGa: a 7.269 Å, c 4.403 Å, volume per formula unit 67.2 Å³, Q–Ga distance 3.09 Å, formation energy -159 kJ/mol
- MgHoGa: a 7.222 Å, c 4.369 Å, volume per formula unit 65.8 Å³, Q–Ga distance 3.07 Å, formation energy -160 kJ/mol
- MgErGa: a 7.201 Å, c 4.357 Å, volume per formula unit 65.2 Å³, Q–Ga distance 3.06 Å, formation energy -158 kJ/mol